## Mixtures of solids and their lowest-energy products at 0 K (calculated, machine-learned potential)

Tl2Te + Cu: no products of lower energy found

InI3 + RhI3: no products of lower energy found

ZnS + Pm2S3: no products of lower energy found

2 SmBr3 + 3 Eu → 2 Sm + 3 EuBr2
Formation energies (eV): SmBr3 -8.59; Eu 0.00; Sm 0.00; EuBr2 -7.25.
ΔE = 2×(0.00) + 3×(-7.25) − 2×(-8.59) − 3×(0.00) = -4.57 ± 0.2 eV

2 Pm2S3 + 6 PuS2 → S + 4 PmS2 + 3 Pu2S3
Formation energies (eV): Pm2S3 -11.8018; PuS2 -5.4075; S 0.0000; PmS2 -6.2718; Pu2S3 -10.8692.
ΔE = 1×(0.0000) + 4×(-6.2718) + 3×(-10.8692) − 2×(-11.8018) − 6×(-5.4075) ≈ -1.65 ± 2 eV

SnCl4 + TlCl3: no products of lower energy found